## ACu3YSe4 (P-43m), A = Ca, Sr and Ba (calculated, ±0.7 kcal/mol per atom)

| compound | a (Å) | A–Se distance (Å) | energy of formation (kcal/mol) |
| --- | --- | --- | --- |
| CaCu3YSe4 | 6.139 | 2.73 | -205 |
| SrCu3YSe4 | 6.265 | 2.85 | -202 |
| BaCu3YSe4 | 6.400 | 2.97 | -197 |


## LCu4As2 (R-3m), L = Ca, Sr and Ba (±1.2 kcal/mol per atom)

compound  a (Å)  c (Å)   volume per formula unit (Å³)  L–As distance (Å)  formation energy from the elements (kcal/mol)
CaCu4As2  4.139  22.454  111.0                         3.00               -72
SrCu4As2  4.170  23.369  117.3                         3.12               -75
BaCu4As2  4.199  24.418  124.3                         3.26               -75


## BaCuEBO5 (P4bm), E = La, Nd, Sm, Gd and Tb (±0.03 eV per atom)

| compound | a (Å) | c (Å) | E–O distance (Å) | formation energy from the elements (eV per formula unit) |
| --- | --- | --- | --- | --- |
| BaCuLaBO5 | 5.552 | 7.464 | 2.51 | -25.34 |
| BaCuNdBO5 | 5.498 | 7.395 | 2.45 | -25.37 |
| BaCuSmBO5 | 5.474 | 7.371 | 2.43 | -25.37 |
| BaCuGdBO5 | 5.454 | 7.356 | 2.42 | -25.43 |
| BaCuTbBO5 | 5.442 | 7.349 | 2.40 | -25.50 |